Crystal structure (calculated, machine-learned potential, ±3 kJ/mol per atom)

### Li2CrP2O7
Space group P2_1 (No. 4), 24 atoms in the conventional cell
Cell: a = 5.192 Å, b = 8.408 Å, c = 7.027 Å, β = 110.06 °
Li ×2 at 0.2532 0.6725 0.0971; neighbours 4 O at 1.88–2.11 Å
Li ×2 at 0.0731 0.8484 0.3611; neighbours 4 O at 1.87–2.09 Å
Cr ×2 at 0.0397 0.9892 0.7297; neighbours 5 O at 2.00–2.40 Å
P ×2 at 0.3353 0.2863 0.0723; neighbours 4 O at 1.50–1.60 Å
P ×2 at 0.3428 0.1878 0.4785; neighbours 4 O at 1.50–1.60 Å
O ×2 at 0.6225 0.3038 0.0709; neighbours 1 P at 1.50 Å, 1 Li at 1.88 Å, 1 Cr at 2.40 Å
O ×2 at 0.8585 0.7033 0.1162; neighbours 1 P at 1.53 Å, 1 Cr at 2.07 Å, 2 Li at 2.09–2.11 Å
O ×2 at 0.2067 0.4423 0.1029; neighbours 1 P at 1.52 Å, 1 Li at 1.95 Å, 1 Cr at 2.05 Å
O ×2 at 0.3402 0.1669 0.2514; neighbours 2 P at 1.60 Å
O ×2 at 0.3669 0.7116 0.3832; neighbours 1 P at 1.50 Å, 2 Li at 1.87–1.92 Å
O ×2 at 0.1564 0.3266 0.4775; neighbours 1 P at 1.51 Å, 1 Li at 1.91 Å, 1 Cr at 2.00 Å
O ×2 at 0.2224 0.0333 0.5215; neighbours 1 P at 1.52 Å, 1 Li at 1.92 Å, 1 Cr at 2.03 Å
Volume 144.1 Å³ per formula unit, formation energy -2916 kJ/mol